Relaxed crystal structures (calculated, ±1.2 kcal/mol per atom)

### Gd2CrSbO7
Space group Imma (No. 74), 44 atoms in the conventional cell
Cell: a = 7.212 Å, b = 7.272 Å, c = 10.184 Å
Gd ×4; neighbours 8 O at 2.19–2.51 Å
Gd ×4; neighbours 8 O at 2.23–2.52 Å
Cr ×4; neighbours 6 O at 2.01 Å
Sb ×4; neighbours 6 O at 1.96–1.99 Å
O ×4; neighbours 2 Cr at 2.01 Å, 2 Gd at 2.46 Å
O ×4; neighbours 2 Sb at 1.99 Å, 2 Gd at 2.51 Å
O ×16; neighbours 1 Sb at 1.96 Å, 1 Cr at 2.01 Å, 2 Gd at 2.48–2.52 Å
O ×4; neighbours 4 Gd at 2.19–2.23 Å
Volume 133.5 Å³ per formula unit, formation energy -740 kcal/mol

### Cu3PSe4
Space group Pmn2_1 (No. 31), 16 atoms in the conventional cell
Cell: a = 7.653 Å, b = 6.645 Å, c = 6.365 Å
Cu ×4; neighbours 4 Se at 2.38–2.42 Å
Cu ×2; neighbours 4 Se at 2.40–2.45 Å
P ×2; neighbours 4 Se at 2.23–2.25 Å
Se ×2; neighbours 1 P at 2.24 Å, 3 Cu at 2.39 Å
Se ×2; neighbours 1 P at 2.23 Å, 3 Cu at 2.39–2.41 Å
Se ×4; neighbours 1 P at 2.25 Å, 3 Cu at 2.38–2.45 Å
Volume 161.8 Å³ per formula unit, formation energy -50 kcal/mol

### Ho5Pb3
Space group P6_3/mcm (No. 193), 16 atoms in the conventional cell
Cell: a = 8.892 Å, c = 6.470 Å
Ho ×4; neighbours 6 Pb at 3.18 Å, 8 Ho at 3.24–3.83 Å
Ho ×6; neighbours 5 Pb at 3.06–3.52 Å, 10 Ho at 3.66–3.87 Å
Pb ×6; neighbours 9 Ho at 3.06–3.52 Å
Volume 221.5 Å³ per formula unit, formation energy -134 kcal/mol
Same arrangement of atoms: Y5Pt3, V5P3, Lu5Si3, Ca5Sb3

### Cu7La8O19
Space group C2/c (No. 15), 136 atoms in the conventional cell
Cell: a = 13.770 Å, b = 3.743 Å, c = 34.411 Å, β = 99.39 °
La ×8; neighbours 9 O at 2.38–2.72 Å
La ×8; neighbours 9 O at 2.37–2.74 Å
La ×8; neighbours 9 O at 2.38–2.82 Å
La ×8; neighbours 9 O at 2.37–3.14 Å
Cu ×8; neighbours 4 O at 1.92–2.01 Å
Cu ×4; neighbours 6 O at 1.87–2.42 Å
Cu ×8; neighbours 6 O at 1.87–2.41 Å
Cu ×8; neighbours 4 O at 1.91–2.07 Å
O ×8; neighbours 5 La at 2.38–2.74 Å, 1 Cu at 2.41 Å
O ×8; neighbours 2 Cu at 1.87 Å, 4 La at 2.56–2.67 Å
O ×8; neighbours 2 Cu at 1.90–1.91 Å, 4 La at 2.60–2.65 Å
O ×8; neighbours 1 Cu at 1.95 Å, 3 La at 2.37–2.53 Å
O ×8; neighbours 5 La at 2.37–2.74 Å, 1 Cu at 2.42 Å
O ×8; neighbours 2 Cu at 1.95 Å, 4 La at 2.57–2.75 Å
O ×8; neighbours 4 Cu at 1.92–2.07 Å, 2 La at 2.82–3.14 Å
O ×4; neighbours 2 Cu at 1.87 Å, 4 La at 2.61–2.63 Å
O ×8; neighbours 2 Cu at 1.91–1.97 Å, 2 La at 2.42–2.52 Å
O ×8; neighbours 5 La at 2.38–2.89 Å, 1 Cu at 2.40 Å
Volume 437.5 Å³ per formula unit, formation energy -1982 kcal/mol